Crystal structures of BaSrTbTiO6 (computed, machine-learned potential, ±1.5 kcal/mol)

a) C2/c, 136.3 Å³ per formula unit, relative energy 0.1 kcal/mol; a = 8.159 Å, b = 8.200 Å, c = 8.150 Å, β = 90.0 °
   Ba: 12 O at 2.78–3.14 Å
   Sr: 12 O at 2.67–3.12 Å
   Tb: 6 O at 2.14 Å
   Ti: 6 O at 1.96 Å
   O: 1 Ti at 1.96 Å, 1 Tb at 2.14 Å, 2 Sr at 2.67–3.12 Å, 2 Ba at 2.78–3.14 Å
b) P222, 136.4 Å³ per formula unit, relative energy 0.0 kcal/mol; a = 8.166 Å, b = 8.172 Å, c = 8.176 Å
   Ba: 12 O at 2.76–3.11 Å
   Sr: 12 O at 2.67–3.12 Å
   Tb: 6 O at 2.12–2.15 Å
   Ti: 6 O at 1.95–1.98 Å
   O: 1 Ti at 1.95–1.98 Å, 1 Tb at 2.12–2.15 Å, 1 to 3 Sr at 2.67–3.12 Å, 1 to 3 Ba at 2.76–3.11 Å


Crystal structures of BaSrYBiO6

a) P222, 151.2 Å³ per formula unit, energy above the lowest 0.0 kcal/mol
   Ba: 12 O at 2.70–3.44 Å
   Sr: 8 to 12 O at 2.54–3.28 Å
   Y: 6 O at 2.20–2.25 Å
   Bi: 6 O at 2.07–2.09 Å
   O: 1 Bi at 2.07–2.09 Å, 1 Y at 2.20–2.25 Å, 1 to 3 Ba at 2.70–3.44 Å, 1 to 2 Sr at 2.54–3.28 Å

b) F-43m, 153.1 Å³ per formula unit, energy above the lowest 7.6 kcal/mol
   Ba: 12 O at 3.00 Å
   Sr: 12 O at 3.00 Å
   Y: 6 O at 2.19 Å
   Bi: 6 O at 2.06 Å
   O: 1 Bi at 2.06 Å, 1 Y at 2.19 Å, 2 Ba at 3.00 Å, 2 Sr at 3.00 Å